Crystal structures of SrWN3 (calculated, ±0.8 kcal/mol)

A) C2/m, 74.5 Å³ per formula unit, relative energy 3.2 kcal/mol; a = 12.088 Å, b = 3.821 Å, c = 6.631 Å, β = 103.2 °
   Sr: 6 N at 2.59–2.71 Å
   W: 6 N at 1.77–2.60 Å
   N: 1 to 3 W at 1.77–2.60 Å, 1 to 3 Sr at 2.59–2.71 Å, 0 to 1 N at 1.43 Å

B) P1, 70.8 Å³ per formula unit, relative energy 0.0 kcal/mol; a = 3.665 Å, b = 6.289 Å, c = 6.563 Å, α = 109.4 °, β = 96.2 °, γ = 91.4 °
   Sr: 8 N at 2.55–3.10 Å
   W: 5 N at 1.78–2.10 Å
   N: 1 to 2 W at 1.78–2.10 Å, 2 to 4 Sr at 2.55–3.10 Å, 0 to 1 N at 1.47 Å